## Relaxed crystal structure (computed, ±5 kJ/mol per atom)

### ScPt2Sn
Space group Fm-3m (No. 225), 16 atoms in the conventional cell
Cell: a = 6.513 Å
Sc ×4 at 0.5000 0.0000 0.0000; neighbours 8 Pt at 2.82 Å, 6 Sn at 3.26 Å
Sn ×4 at 0.0000 0.5000 0.5000; neighbours 8 Pt at 2.82 Å, 6 Sc at 3.26 Å
Pt ×8 at 0.7500 0.2500 0.7500; neighbours 4 Sn at 2.82 Å, 4 Sc at 2.82 Å, 6 Pt at 3.26 Å
Volume 69.1 Å³ per formula unit, formation energy -351 kJ/mol
Same arrangement of atoms: ZrCo2Sn, YErIr2, TaRh2Cu, Hf2IrRh

* * *

## Relaxed crystal structures (±0.05 eV/atom)

K2LiH2Se2O6
Space group P1 (No. 1), 13 atoms in the conventional cell
Cell: a = 5.648 Å, b = 5.751 Å, c = 6.444 Å, α = 85.03 °, β = 71.32 °, γ = 77.76 °
K ×1 at 0.3456 0.2951 0.8957; neighbours 7 O at 2.69–3.12 Å
K ×1 at 0.6540 0.6637 0.0946; neighbours 7 O at 2.68–3.04 Å
Li ×1 at 0.0408 0.4513 0.5003; neighbours 3 O at 1.77–2.07 Å
H ×1 at 0.0723 0.8452 0.1506; neighbours 1 O at 0.99 Å
H ×1 at 0.8424 0.2492 0.8921; neighbours 1 O at 0.96 Å
Se ×1 at 0.2159 0.8383 0.6515; neighbours 2 O at 1.68 Å
Se ×1 at 0.7550 0.1268 0.3679; neighbours 3 O at 1.65–1.80 Å
O ×1 at 0.9605 0.8395 0.3045; neighbours 1 H at 0.99 Å, 1 Se at 1.80 Å, 1 K at 2.89 Å
O ×1 at 0.9109 0.3538 0.7741; neighbours 1 H at 0.96 Å, 1 Li at 1.77 Å, 3 K at 2.68–3.12 Å
O ×1 at 0.3485 0.5799 0.5202; neighbours 1 Se at 1.68 Å, 1 Li at 2.07 Å, 2 K at 2.80 Å
O ×1 at 0.9611 0.3072 0.2767; neighbours 1 Se at 1.66 Å, 1 Li at 1.94 Å, 2 K at 2.70–2.82 Å
O ×1 at 0.2845 0.8053 0.8912; neighbours 1 Se at 1.70 Å, 3 K at 2.75–2.91 Å
O ×1 at 0.6084 0.1447 0.1806; neighbours 1 Se at 1.65 Å, 3 K at 2.69–3.04 Å
Volume 193.7 Å³ per formula unit, formation energy -1.361 eV/atom

---

CaMnSi2O7
Space group C2/c (No. 15), 88 atoms in the conventional cell
Cell: a = 17.051 Å, b = 7.570 Å, c = 9.881 Å, β = 125.38 °
Ca ×8 at 0.7051 0.4643 0.4439; neighbours 8 O at 2.24–2.80 Å
Mn ×4 at 0.5000 0.2928 0.7500; neighbours 6 O at 1.85–1.98 Å
Mn ×4 at 0.5000 0.5000 0.5000; neighbours 6 O at 1.83–1.97 Å
Si ×8 at 0.3320 0.1968 0.8109; neighbours 4 O at 1.56–1.66 Å
Si ×8 at 0.8688 0.6811 0.3981; neighbours 4 O at 1.60–1.68 Å
O ×8 at 0.5913 0.3327 0.1625; neighbours 1 Si at 1.62 Å, 1 Mn at 1.93 Å, 1 Ca at 2.50 Å
O ×8 at 0.4341 0.5300 0.0931; neighbours 2 Mn at 1.83–1.86 Å, 1 Ca at 2.24 Å
O ×8 at 0.5667 0.8792 0.4115; neighbours 1 Si at 1.60 Å, 1 Mn at 1.85 Å
O ×8 at 0.5821 0.6792 0.1693; neighbours 1 Si at 1.65 Å, 2 Mn at 1.97 Å, 1 Ca at 2.80 Å
O ×8 at 0.2645 0.7648 0.8697; neighbours 2 Si at 1.66–1.68 Å, 2 Ca at 2.57–2.78 Å
O ×8 at 0.6583 0.0093 0.2246; neighbours 2 Si at 1.63–1.65 Å, 1 Ca at 2.71 Å
O ×8 at 0.1893 0.7201 0.5560; neighbours 1 Si at 1.56 Å, 2 Ca at 2.25–2.28 Å
Volume 130.0 Å³ per formula unit, formation energy -2.819 eV/atom

---

Mg2Al2SiO9
Space group P1 (No. 1), 28 atoms in the conventional cell
Cell: a = 5.464 Å, b = 5.547 Å, c = 12.207 Å, α = 77.39 °, β = 85.35 °, γ = 60.55 °
Mg ×1 at 0.7692 0.4177 0.7149; neighbours 7 O at 2.03–2.54 Å
Mg ×1 at 0.4351 0.0731 0.7929; neighbours 6 O at 2.02–2.14 Å
Mg ×1 at 0.0374 0.1171 0.2888; neighbours 6 O at 1.94–2.17 Å
Mg ×1 at 0.3512 0.4463 0.2714; neighbours 6 O at 2.07–2.28 Å
Al ×1 at 0.2474 0.3003 0.0302; neighbours 4 O at 1.72–1.78 Å
Al ×1 at 0.4328 0.5839 0.5009; neighbours 5 O at 1.75–1.91 Å
Al ×1 at 0.1396 0.7743 0.7319; neighbours 6 O at 1.77–1.96 Å
Al ×1 at 0.6166 0.8452 0.2380; neighbours 6 O at 1.82–1.91 Å
Si ×1 at 0.5742 0.6539 0.0246; neighbours 4 O at 1.59–1.65 Å
Si ×1 at 0.1263 0.2354 0.5260; neighbours 4 O at 1.62–1.68 Å
O ×1 at 0.3752 0.5475 0.6456; neighbours 2 Al at 1.75 Å, 1 Mg at 2.09 Å
O ×1 at 0.4270 0.9953 0.9703; neighbours 1 Si at 1.65 Å, 1 Al at 1.78 Å, 1 Mg at 2.11 Å
O ×1 at 0.8959 0.4918 0.9924; neighbours 1 Si at 1.59 Å, 1 Al at 1.72 Å
O ×1 at 0.3936 0.5227 0.9902; neighbours 1 Si at 1.61 Å, 1 Al at 1.74 Å
O ×1 at 0.2990 0.1892 0.1790; neighbours 2 Al at 1.78–1.88 Å, 2 Mg at 2.00–2.13 Å
O ×1 at 0.5575 0.6289 0.1622; neighbours 1 Si at 1.65 Å, 1 Al at 1.82 Å, 1 Mg at 2.09 Å
O ×1 at 0.1610 0.9762 0.4653; neighbours 1 Si at 1.68 Å, 1 Al at 1.91 Å, 1 Mg at 2.17 Å
O ×1 at 0.7989 0.4777 0.5177; neighbours 1 Si at 1.62 Å, 1 Al at 1.80 Å, 1 Mg at 2.36 Å
O ×1 at 0.3323 0.3494 0.4626; neighbours 1 Si at 1.62 Å, 1 Al at 1.80 Å, 1 Mg at 2.28 Å
O ×1 at 0.1859 0.1014 0.6593; neighbours 1 Si at 1.62 Å, 1 Al at 1.96 Å, 2 Mg at 2.14–2.25 Å
O ×1 at 0.4031 0.7479 0.3451; neighbours 2 Al at 1.85–1.90 Å, 2 Mg at 2.06–2.20 Å
O ×1 at 0.9487 0.5076 0.3001; neighbours 1 Al at 1.91 Å, 2 Mg at 2.01–2.07 Å
O ×1 at 0.7130 0.0581 0.3080; neighbours 1 O at 1.57 Å, 1 Al at 1.88 Å, 2 Mg at 1.94–2.07 Å
O ×1 at 0.4573 0.6899 0.8117; neighbours 1 Al at 1.86 Å, 2 Mg at 2.03–2.12 Å
O ×1 at 0.8216 0.0344 0.7964; neighbours 1 O at 1.57 Å, 1 Al at 1.88 Å, 2 Mg at 2.02 Å
O ×1 at 0.0873 0.4567 0.7890; neighbours 1 Al at 1.90 Å, 2 Mg at 2.03–2.14 Å
O ×1 at 0.7678 0.9813 0.6819; neighbours 1 O at 1.57 Å, 1 Al at 1.85 Å, 2 Mg at 2.09–2.54 Å
O ×1 at 0.8493 0.0009 0.1916; neighbours 1 O at 1.57 Å, 1 Al at 1.85 Å, 1 Mg at 2.02 Å
Volume 157.1 Å³ per formula unit, formation energy -2.492 eV/atom

---

CrMnTe2
Space group P-3m1 (No. 164), 4 atoms in the conventional cell
Cell: a = 4.106 Å, c = 6.489 Å
Mn ×1 at 0.0000 0.0000 0.0000; neighbours 6 Te at 2.90 Å, 2 Cr at 3.24 Å
Cr ×1 at 0.0000 0.0000 0.5000; neighbours 6 Te at 2.85 Å, 2 Mn at 3.24 Å
Te ×2 at 0.3333 0.6667 0.2567; neighbours 3 Cr at 2.85 Å, 3 Mn at 2.90 Å
Volume 94.8 Å³ per formula unit, formation energy -0.378 eV/atom

---

Cr3As4O16
Space group P2_1/c (No. 14), 46 atoms in the conventional cell
Cell: a = 8.251 Å, b = 4.854 Å, c = 15.331 Å, β = 111.51 °
Cr ×4 at 0.7690 0.4274 0.6342; neighbours 6 O at 1.77–2.19 Å
Cr ×2 at 0.5000 0.0000 0.5000; neighbours 6 O at 1.96–2.07 Å
As ×4 at 0.9640 0.0732 0.3561; neighbours 4 O at 1.68–1.73 Å
As ×4 at 0.5828 0.4257 0.3972; neighbours 4 O at 1.60–1.77 Å
O ×4 at 0.2074 0.5060 0.2483; neighbours 1 As at 1.73 Å, 1 Cr at 1.77 Å
O ×4 at 0.3041 0.7720 0.9951; neighbours 1 As at 1.74 Å, 2 Cr at 2.00–2.07 Å
O ×4 at 0.6716 0.3922 0.3207; neighbours 1 As at 1.60 Å
O ×4 at 0.8797 0.4096 0.1694; neighbours 1 As at 1.68 Å, 1 Cr at 1.85 Å
O ×4 at 0.4920 0.7558 0.8987; neighbours 1 As at 1.72 Å, 2 Cr at 1.97–2.19 Å
O ×4 at 0.8997 0.5646 0.9386; neighbours 1 As at 1.68 Å
O ×4 at 0.3920 0.2558 0.3955; neighbours 1 As at 1.77 Å, 2 Cr at 1.96 Å
O ×4 at 0.9571 0.5974 0.6222; neighbours 1 As at 1.71 Å, 1 Cr at 1.83 Å
Volume 285.6 Å³ per formula unit, formation energy -1.373 eV/atom

---

CsHoMo2O8
Space group P2/c (No. 13), 24 atoms in the conventional cell
Cell: a = 9.423 Å, b = 5.026 Å, c = 7.923 Å, β = 92.01 °
Cs ×2 at 0.0000 0.5377 0.7500; neighbours 10 O at 3.07–3.66 Å
Ho ×2 at 0.5000 0.4992 0.7500; neighbours 8 O at 2.28–2.43 Å
Mo ×4 at 0.3055 0.0239 0.4917; neighbours 5 O at 1.71–2.67 Å
O ×4 at 0.1393 0.1153 0.9827; neighbours 1 Mo at 1.71 Å, 3 Cs at 3.07–3.66 Å
O ×4 at 0.3116 0.2394 0.3143; neighbours 1 Mo at 1.78 Å, 1 Ho at 2.28 Å, 1 Cs at 3.17 Å
O ×4 at 0.4373 0.2486 0.9971; neighbours 2 Mo at 1.85–2.67 Å, 2 Ho at 2.42 Å
O ×4 at 0.3102 0.2411 0.6685; neighbours 1 Mo at 1.78 Å, 1 Ho at 2.28 Å, 1 Cs at 3.36 Å
Volume 187.5 Å³ per formula unit, formation energy -2.579 eV/atom